Relaxed crystal structures (calculated, ±5 kJ/mol per atom)

CaZn3Se4
Space group P-43m (No. 215), 8 atoms in the conventional cell
Cell: a = 5.877 Å
Ca ×1; neighbours 4 Se at 2.75 Å
Zn ×3; neighbours 4 Se at 2.49 Å
Se ×4; neighbours 3 Zn at 2.49 Å, 1 Ca at 2.75 Å
Volume 203.0 Å³ per formula unit, formation energy -854 kJ/mol
Same arrangement of atoms: Cu3AsS4, Zn3CrS4, MgZn3S4, CrGa3P4

---

Zr11Sb18
Space group I-42d (No. 122), 116 atoms in the conventional cell
Cell: a = 6.729 Å, c = 60.031 Å
Zr ×8; neighbours 8 Sb at 2.90–3.05 Å, 4 Zr at 3.66 Å
Zr ×8; neighbours 8 Sb at 2.80–3.24 Å, 4 Zr at 3.63–3.66 Å
Zr ×4; neighbours 8 Sb at 2.93–3.00 Å, 4 Zr at 3.65 Å
Zr ×8; neighbours 8 Sb at 2.79–3.36 Å, 4 Zr at 3.53–3.67 Å
Zr ×8; neighbours 8 Sb at 2.80–3.55 Å, 4 Zr at 3.53–3.63 Å
Zr ×8; neighbours 8 Sb at 2.83–3.15 Å, 4 Zr at 3.65 Å
Sb ×16; neighbours 5 Zr at 2.80–3.24 Å, 3 Sb at 3.10–3.23 Å
Sb ×16; neighbours 5 Zr at 2.79–3.20 Å, 3 Sb at 3.10–3.19 Å
Sb ×16; neighbours 5 Zr at 2.87–3.36 Å, 1 Sb at 3.19 Å
Sb ×16; neighbours 5 Zr at 2.90–3.55 Å, 1 Sb at 3.23 Å
Sb ×8; neighbours 4 Zr at 2.94–2.95 Å
Volume 679.6 Å³ per formula unit, formation energy -1976 kJ/mol

Relaxed crystal structure (±0.7 kcal/mol per atom)

NiS2
Space group R-3m (No. 166), 9 atoms in the conventional cell
Cell: a = 3.312 Å, c = 17.422 Å
Ni ×3 at 0.3333 0.6667 0.6667; neighbours 6 S at 2.25 Å
S ×6 at 0.6667 0.3333 0.7348; neighbours 3 Ni at 2.25 Å
Volume 55.2 Å³ per formula unit, formation energy −18 kcal/mol
Same arrangement of atoms: MnO2, MnS2